# Crystal structure (computed, machine-learned potential, ±0.05 eV/atom)

### Sc2ZnCd
Space group P4/mmm (No. 123), 4 atoms in the conventional cell
Cell: a = 4.840 Å, c = 3.430 Å
Sc ×2 at 0.5000 0.0000 0.5000; neighbours 4 Zn at 2.97 Å, 4 Cd at 2.97 Å, 6 Sc at 3.42 Å
Zn ×1 at 0.5000 0.5000 0.0000; neighbours 8 Sc at 2.97 Å
Cd ×1 at 0.0000 0.0000 0.0000; neighbours 8 Sc at 2.97 Å, 2 Cd at 3.43 Å
Volume 80.4 Å³ per formula unit, formation energy -0.316 eV/atom